Crystal structures of AgGdSe2 (calculated, machine-learned potential, ±3 kJ/mol)

a) I4_1md, 97.6 Å³ per formula unit, relative energy 2.5 kJ/mol; a = 5.682 Å, c = 12.088 Å
   Gd (0.000, 0.500, 0.254): 6 Se at 2.84–2.89 Å
   Ag (0.500, 0.000, 0.281): 5 Se at 2.83–2.88 Å
   Se (0.000, 0.500, 0.490): 3 Gd at 2.85 Å, 2 Ag at 2.88 Å
   Se (0.000, 0.500, 0.015): 3 Ag at 2.83–2.85 Å, 3 Gd at 2.84–2.89 Å
b) P-3m1, 95.5 Å³ per formula unit, relative energy 0.0 kJ/mol; a = 4.069 Å, c = 6.661 Å
   Gd (0.000, 0.000, 0.500): 6 Se at 2.88 Å
   Ag (0.000, 0.000, 0.000): 6 Se at 2.88 Å
   Se (0.333, 0.667, 0.749): 3 Gd at 2.88 Å, 3 Ag at 2.88 Å